Crystal structure (calculated, ±0.05 eV/atom)

Li3Pm
Space group P2_1/m (No. 11), 8 atoms in the conventional cell
Cell: a = 6.146 Å, b = 3.388 Å, c = 9.113 Å, β = 99.16 °
Li ×2 at 0.9280 0.7500 0.1168; neighbours 7 Li at 2.79–3.04 Å, 2 Pm at 3.52 Å
Li ×2 at 0.3782 0.7500 0.1027; neighbours 7 Li at 2.79–3.08 Å, 2 Pm at 3.61 Å
Li ×2 at 0.3135 0.7500 0.7271; neighbours 4 Li at 2.79–2.82 Å, 4 Pm at 3.23–3.40 Å
Pm ×2 at 0.2293 0.2500 0.4221; neighbours 8 Li at 3.23–3.61 Å, 6 Pm at 3.39–3.80 Å
Volume 93.7 Å³ per formula unit, formation energy 0.105 eV/atom